# Crystal structures (calculated, from a machine-learned potential, ±0.7 kcal/mol per atom)

V4O7F5
Space group P1 (No. 1), 16 atoms in the conventional cell
Cell: a = 5.000 Å, b = 5.365 Å, c = 7.254 Å, α = 93.06 °, β = 90.03 °, γ = 91.82 °
V ×1 at 0.4786 0.5629 0.4972; neighbours 3 O at 1.61–2.25 Å, 3 F at 1.91–2.02 Å
V ×1 at 0.4919 0.4314 0.9978; neighbours 4 O at 1.61–2.21 Å, 2 F at 1.93 Å
V ×1 at 0.9758 0.0539 0.5096; neighbours 3 O at 1.60–2.25 Å, 3 F at 1.92–1.94 Å
V ×1 at 0.0219 0.9324 0.0022; neighbours 4 O at 1.62–2.29 Å, 2 F at 1.90–1.92 Å
O ×1 at 0.2128 0.7096 0.4505; neighbours 2 V at 1.61–2.25 Å
O ×1 at 0.2053 0.2919 0.0452; neighbours 2 V at 1.64–2.12 Å
O ×1 at 0.2938 0.7910 0.0497; neighbours 2 V at 1.62–2.21 Å
O ×1 at 0.7036 0.7897 0.5432; neighbours 2 V at 1.65–1.96 Å
O ×1 at 0.6916 0.2064 0.9507; neighbours 2 V at 1.61–2.29 Å
O ×1 at 0.8004 0.7084 0.9533; neighbours 2 V at 1.63–2.14 Å
O ×1 at 0.8001 0.2935 0.5525; neighbours 2 V at 1.60–2.25 Å
F ×1 at 0.1153 0.0034 0.7532; neighbours 2 V at 1.92 Å
F ×1 at 0.3093 0.2187 0.4498; neighbours 2 V at 1.92–2.02 Å
F ×1 at 0.3924 0.5009 0.7480; neighbours 2 V at 1.91–1.94 Å
F ×1 at 0.6071 0.5003 0.2498; neighbours 2 V at 1.92 Å
F ×1 at 0.9001 0.0056 0.2474; neighbours 2 V at 1.90–1.94 Å
Volume 194.2 Å³ per formula unit, formation energy -946 kcal/mol

SnSe
Space group Fm-3m (No. 225), 8 atoms in the conventional cell
Cell: a = 5.958 Å
Sn ×4 at 0.5000 0.5000 0.0000; neighbours 6 Se at 2.98 Å
Se ×4 at 0.0000 0.5000 0.0000; neighbours 6 Sn at 2.98 Å
Volume 52.9 Å³ per formula unit, formation energy -21 kcal/mol

Na7Mg2Nb2Si3P3O24
Space group P1 (No. 1), 123 atoms in the conventional cell
Cell: a = 8.886 Å, b = 8.899 Å, c = 22.107 Å, α = 90.04 °, β = 90.09 °, γ = 119.93 °
Na: neighbours 6 to 8 O at 2.22–3.05 Å
Mg: neighbours 6 O at 1.95–2.26 Å
Nb: neighbours 6 O at 1.86–2.15 Å
Si: neighbours 4 O at 1.56–1.73 Å
P: neighbours 4 O at 1.48–1.59 Å
O: neighbours 0 to 1 Si at 1.56–1.73 Å, 0 to 1 Nb at 1.86–2.15 Å, 0 to 3 Na at 2.22–3.05 Å, 0 to 1 P at 1.48–1.59 Å, 0 to 1 Mg at 1.95–2.26 Å
Volume 505.0 Å³ per formula unit, formation energy -2602 kcal/mol